## Crystal structures (computed, ±1.5 kcal/mol per atom)

Tm2Ni3Si5
Space group Ibam (No. 72), 40 atoms in the conventional cell
Cell: a = 9.579 Å, b = 10.948 Å, c = 5.556 Å
Tm ×8 at 0.7352 0.1314 0.5000; neighbours 10 Si at 2.82–3.10 Å, 7 Ni at 2.93–3.35 Å, 4 Tm at 3.81–4.00 Å
Si ×4 at 0.5000 0.0000 0.7500; neighbours 4 Ni at 2.31 Å, 4 Tm at 3.01 Å
Si ×8 at 0.5000 0.7327 0.2500; neighbours 3 Ni at 2.29–2.55 Å, 2 Si at 2.45 Å, 4 Tm at 3.04–3.10 Å
Si ×8 at 0.1537 0.8933 0.0000; neighbours 3 Ni at 2.24–2.34 Å, 2 Si at 2.45 Å, 4 Tm at 2.82–2.99 Å
Ni ×4 at 0.0000 0.0000 0.7500; neighbours 6 Si at 2.34–2.55 Å, 2 Ni at 2.78 Å, 4 Tm at 3.23 Å
Ni ×8 at 0.3856 0.8649 0.0000; neighbours 5 Si at 2.24–2.31 Å, 5 Tm at 2.93–3.35 Å
Volume 145.7 Å³ per formula unit, formation energy −177 kcal/mol

TmNi10Si2
Space group P4/nmm (No. 129), 26 atoms in the conventional cell, origin choice 2
Cell: a = 8.118 Å, c = 4.635 Å
Tm ×2 at 0.7500 0.7500 0.2218; neighbours 16 Ni at 2.87–3.05 Å, 4 Si at 3.15 Å, 2 Tm at 4.63 Å
Si ×4 at 0.5000 0.0000 0.5000; neighbours 10 Ni at 2.30–2.51 Å, 2 Tm at 3.15 Å
Ni ×4 at 0.5000 0.5000 0.0000; neighbours 2 Si at 2.32 Å, 8 Ni at 2.40–2.46 Å, 2 Tm at 3.05 Å
Ni ×8 at 0.1034 0.7500 0.2384; neighbours 11 Ni at 2.38–2.95 Å, 2 Si at 2.51 Å, 1 Tm at 2.87 Å
Ni ×8 at 0.5281 0.7500 0.7291; neighbours 2 Si at 2.30 Å, 8 Ni at 2.40–2.59 Å, 2 Tm at 2.91–2.96 Å
Volume 152.7 Å³ per formula unit, formation energy −130 kcal/mol

Tm3NiSi3
Space group C2/m (No. 12), 28 atoms in the conventional cell
Cell: a = 10.145 Å, b = 4.123 Å, c = 13.311 Å, β = 110.60 °
Tm ×4 at 0.5308 0.0000 0.3805; neighbours 7 Si at 2.86–3.17 Å, 4 Ni at 2.96–2.99 Å, 7 Tm at 3.45–4.12 Å
Tm ×4 at 0.3975 0.0000 0.0785; neighbours 7 Si at 2.86–3.02 Å, 10 Tm at 3.41–4.12 Å
Tm ×4 at 0.2475 0.5000 0.2279; neighbours 6 Si at 2.86–2.98 Å, 2 Ni at 3.09 Å, 9 Tm at 3.41–4.12 Å
Si ×4 at 0.5447 0.5000 0.2356; neighbours 1 Ni at 2.43 Å, 1 Si at 2.46 Å, 7 Tm at 2.86–2.98 Å
Si ×4 at 0.1141 0.0000 0.0760; neighbours 2 Si at 2.46–2.48 Å, 7 Tm at 2.86–3.02 Å
Si ×4 at 0.6360 0.5000 0.5426; neighbours 3 Ni at 2.36–2.52 Å, 1 Si at 2.59 Å, 6 Tm at 2.86–3.17 Å
Ni ×4 at 0.2479 0.0000 0.4008; neighbours 4 Si at 2.36–2.52 Å, 6 Tm at 2.96–3.09 Å
Volume 130.3 Å³ per formula unit, formation energy −141 kcal/mol

U2Ni3Si6
Space group Cmmm (No. 65), 22 atoms in the conventional cell
Cell: a = 3.981 Å, b = 21.050 Å, c = 3.984 Å
U ×4 at 0.5000 0.6701 0.0000; neighbours 10 Si at 3.01–3.06 Å, 5 Ni at 3.06–3.58 Å, 6 U at 3.91–3.98 Å
Si ×4 at 0.5000 0.5597 0.5000; neighbours 4 Ni at 2.29–2.36 Å, 1 Si at 2.52 Å, 2 U at 3.06 Å
Si ×4 at 0.5000 0.9400 0.0000; neighbours 4 Ni at 2.29–2.36 Å, 1 Si at 2.53 Å, 2 U at 3.05 Å
Si ×4 at 0.5000 0.7798 0.5000; neighbours 1 Ni at 2.24 Å, 2 Si at 2.35 Å, 6 U at 3.01–3.05 Å
Ni ×4 at 0.5000 0.8864 0.5000; neighbours 5 Si at 2.24–2.29 Å, 4 U at 3.06 Å
Ni ×2 at 0.5000 0.5000 0.0000; neighbours 8 Si at 2.36 Å, 2 U at 3.58 Å
Volume 167.0 Å³ per formula unit, formation energy −149 kcal/mol